Relaxed crystal structures (calculated, machine-learned potential, ±0.7 kcal/mol per atom)

### MgCuV2O7
Space group P2/c (No. 13), 66 atoms in the conventional cell
Cell: a = 9.635 Å, b = 8.306 Å, c = 10.177 Å, β = 96.17 °
Mg ×4 at 0.8484 0.4325 0.9208
Mg ×2 at 0.5000 0.9254 0.7500
V ×4 at 0.8304 0.2125 0.2099
V ×4 at 0.8304 0.7369 0.1243
V ×4 at 0.4880 0.2802 0.5454
Cu ×4 at 0.2007 0.9302 0.0914
Cu ×2 at 0.5000 0.4412 0.2500
O ×4 at 0.8085 0.7575 0.5403
O ×4 at 0.1453 0.7632 0.2066
O ×2 at 0.0000 0.8677 0.7500
O ×4 at 0.5381 0.9002 0.3934
O ×4 at 0.0695 0.4097 0.9304
O ×4 at 0.7197 0.9258 0.7689
O ×4 at 0.6597 0.3425 0.5955
O ×4 at 0.5245 0.7302 0.6258
O ×4 at 0.3900 0.4223 0.6161
O ×4 at 0.1592 0.9069 0.4605
O ×4 at 0.1799 0.3864 0.2143
Volume 135.0 Å³ per formula unit, formation energy -569 kcal/mol

---

### MgCuV2O6
Space group P-1 (No. 2), 10 atoms in the conventional cell
Cell: a = 3.579 Å, b = 5.435 Å, c = 6.115 Å, α = 77.69 °, β = 87.71 °, γ = 73.24 °
Mg ×1 at 0.5000 0.0000 0.5000
V ×2 at 0.2100 0.5473 0.6914
Cu ×1 at 0.0000 0.0000 0.0000
O ×2 at 0.0593 0.9081 0.7180
O ×2 at 0.2957 0.2923 0.9051
O ×2 at 0.3068 0.3892 0.4271
Volume 111.2 Å³ per formula unit, formation energy -511 kcal/mol

---

### MgCu3V4O12
Space group Im-3 (No. 204), 40 atoms in the conventional cell
Cell: a = 7.216 Å
Mg ×2 at 0.5000 0.5000 0.5000
V ×8 at 0.7500 0.2500 0.7500
Cu ×6 at 0.0000 0.5000 0.0000
O ×24 at 0.8197 0.0000 0.2993
Volume 187.9 Å³ per formula unit, formation energy -931 kcal/mol
Same arrangement of atoms: CaPd3V4O12, Co4Cu3YO12, CaCu3Sb4O12, CaCu3Cr4O12

---

### MgCuVO3
Space group Cm (No. 8), 12 atoms in the conventional cell
Cell: a = 11.424 Å, b = 3.088 Å, c = 5.390 Å, β = 99.74 °
Mg ×2 at 0.8037 0.0000 0.3051
V ×2 at 0.3654 0.0000 0.7740
Cu ×2 at 0.5898 0.5000 0.5768
O ×2 at 0.3400 0.0000 0.0910
O ×2 at 0.7371 0.5000 0.4942
O ×2 at 0.4369 0.5000 0.6373
Volume 93.7 Å³ per formula unit, formation energy -275 kcal/mol

---

### MgCu3V2O8
Space group P-1 (No. 2), 14 atoms in the conventional cell
Cell: a = 5.094 Å, b = 5.217 Å, c = 6.270 Å, α = 92.90 °, β = 90.79 °, γ = 112.60 °
Mg ×1 at 0.5000 0.5000 0.5000
V ×2 at 0.8646 0.1604 0.7459
Cu ×2 at 0.8185 0.1456 0.2363
Cu ×1 at 0.5000 0.5000 0.0000
O ×2 at 0.7457 0.2649 0.5281
O ×2 at 0.7276 0.2675 0.9649
O ×2 at 0.7537 0.7029 0.2451
O ×2 at 0.7477 0.8007 0.7290
Volume 153.6 Å³ per formula unit, formation energy -612 kcal/mol

---

### MgCu2V2O6
Space group P-1 (No. 2), 11 atoms in the conventional cell
Cell: a = 5.064 Å, b = 5.078 Å, c = 5.737 Å, α = 91.42 °, β = 114.31 °, γ = 118.02 °
Mg ×1 at 0.0000 0.5000 0.5000
V ×2 at 0.3729 0.6993 0.0549
Cu ×2 at 0.8047 0.8925 0.7357
O ×2 at 0.2203 0.9103 0.7796
O ×2 at 0.4385 0.5409 0.7731
O ×2 at 0.8511 0.3066 0.7746
Volume 114.2 Å³ per formula unit, formation energy -514 kcal/mol

---

### MgCu2V2O8
Space group Imm2 (No. 44), 26 atoms in the conventional cell
Cell: a = 5.530 Å, b = 6.333 Å, c = 8.157 Å
Mg ×2 at 0.5000 0.0000 0.7472
V ×2 at 0.0000 0.0000 0.4218
V ×2 at 0.0000 0.5000 0.5993
Cu ×4 at 0.5000 0.2603 0.4703
O ×4 at 0.7366 0.5000 0.4651
O ×4 at 0.5000 0.2136 0.2131
O ×4 at 0.5000 0.2984 0.7935
O ×4 at 0.7150 0.0000 0.5273
Volume 142.8 Å³ per formula unit, formation energy -581 kcal/mol

---

### MgCu2W2O8
Space group P-1 (No. 2), 13 atoms in the conventional cell
Cell: a = 5.010 Å, b = 5.726 Å, c = 5.950 Å, α = 109.98 °, β = 91.33 °, γ = 115.53 °
Mg ×1 at 0.0000 0.5000 0.5000
Cu ×2 at 0.4428 0.3777 0.7575
W ×2 at 0.2413 0.9775 0.1647
O ×2 at 0.4517 0.7815 0.0267
O ×2 at 0.4633 0.7425 0.5781
O ×2 at 0.0113 0.7531 0.3044
O ×2 at 0.9598 0.7892 0.8263
Volume 141.8 Å³ per formula unit, formation energy -593 kcal/mol

Relaxed crystal structure (±0.03 eV per atom)

MgCu2W2O8
Space group P2 (No. 3), 13 atoms in the conventional cell
Cell: a = 4.791 Å, b = 6.843 Å, c = 5.000 Å, β = 100.65 °
Mg ×1 at 0.0000 0.0823 0.5000; neighbours 6 O at 1.99–2.17 Å
Cu ×1 at 0.5000 0.6729 0.5000; neighbours 2 O at 1.83 Å
Cu ×1 at 0.0000 0.4804 0.5000; neighbours 4 O at 2.04–2.15 Å
W ×1 at 0.5000 0.1326 0.0000; neighbours 6 O at 1.79–2.19 Å
W ×1 at 0.0000 0.8135 0.0000; neighbours 6 O at 1.79–2.15 Å
O ×2 at 0.7190 0.2845 0.2439; neighbours 1 W at 1.79 Å, 1 Cu at 2.15 Å, 1 Mg at 2.17 Å
O ×2 at 0.8151 0.6383 0.7659; neighbours 1 W at 1.79 Å, 2 Cu at 1.83–2.04 Å
O ×2 at 0.7433 0.8938 0.2240; neighbours 2 W at 1.89–2.19 Å, 1 Mg at 2.11 Å
O ×2 at 0.7650 0.0509 0.7864; neighbours 2 W at 1.89–2.15 Å, 1 Mg at 1.99 Å
Volume 161.1 Å³ per formula unit, formation energy -25.31 eV per formula unit